## Crystal structures (computed, ±0.7 kcal/mol per atom)

### Rb2Sn4S9
Space group P2_12_12_1 (No. 19), 120 atoms in the conventional cell
Cell: a = 11.712 Å, b = 11.746 Å, c = 25.680 Å
Rb ×4; neighbours 7 S at 3.27–3.79 Å
Rb ×4; neighbours 9 S at 3.32–4.06 Å
Rb ×4; neighbours 8 S at 3.31–3.93 Å
Rb ×4; neighbours 7 S at 3.31–4.19 Å
Sn ×4; neighbours 5 S at 2.43–2.58 Å
Sn ×4; neighbours 5 S at 2.40–2.64 Å
Sn ×4; neighbours 5 S at 2.35–3.32 Å
Sn ×4; neighbours 5 S at 2.42–2.58 Å
Sn ×4; neighbours 5 S at 2.38–2.73 Å
Sn ×4; neighbours 5 S at 2.40–2.63 Å
Sn ×4; neighbours 5 S at 2.36–3.34 Å
Sn ×4; neighbours 5 S at 2.37–2.76 Å
S ×4; neighbours 2 Sn at 2.41–2.43 Å, 2 Rb at 3.41 Å
S ×4; neighbours 2 Sn at 2.36–2.58 Å, 1 Rb at 3.27 Å
S ×4; neighbours 2 Sn at 2.43 Å, 3 Rb at 3.38–4.06 Å
S ×4; neighbours 2 Sn at 2.39–2.43 Å, 2 Rb at 3.35–3.40 Å
S ×4; neighbours 2 Sn at 2.40–2.43 Å, 2 Rb at 3.39–3.83 Å
S ×4; neighbours 2 Sn at 2.37–2.55 Å, 1 Rb at 3.44 Å
S ×4; neighbours 2 Sn at 2.38–2.55 Å, 1 Rb at 3.34 Å
S ×4; neighbours 2 Sn at 2.35–2.58 Å, 1 Rb at 3.31 Å
S ×4; neighbours 2 Sn at 2.39–2.42 Å, 2 Rb at 3.32–3.62 Å
S ×4; neighbours 4 Sn at 2.58–3.34 Å, 1 Rb at 3.61 Å
S ×4; neighbours 2 Sn at 2.43 Å, 2 Rb at 3.38–4.19 Å
S ×4; neighbours 2 Sn at 2.43 Å, 2 Rb at 3.46–3.79 Å
S ×4; neighbours 2 Sn at 2.40–2.52 Å, 2 Rb at 3.32–3.96 Å
S ×4; neighbours 2 Sn at 2.42 Å, 2 Rb at 3.35–3.41 Å
S ×4; neighbours 4 Sn at 2.56–3.32 Å, 1 Rb at 3.42 Å
S ×4; neighbours 2 Sn at 2.43 Å, 2 Rb at 3.31–3.68 Å
S ×4; neighbours 2 Sn at 2.40–2.43 Å, 2 Rb at 3.34–3.40 Å
S ×4; neighbours 2 Sn at 2.40–2.51 Å, 2 Rb at 3.36–3.64 Å
Volume 441.6 Å³ per formula unit, formation energy -260 kcal/mol

### RbSnS2
Space group R-3m (No. 166), 12 atoms in the conventional cell
Cell: a = 3.986 Å, c = 22.795 Å
Rb ×3; neighbours 6 S at 3.28 Å
Sn ×3; neighbours 6 S at 2.73 Å
S ×6; neighbours 3 Sn at 2.73 Å, 3 Rb at 3.28 Å
Volume 104.6 Å³ per formula unit, formation energy -72 kcal/mol
Same arrangement of atoms: KScO2, RbYO2, RbHoSe2

### Rb6Ta4S25
Space group C2/c (No. 15), 140 atoms in the conventional cell
Cell: a = 36.704 Å, b = 8.078 Å, c = 12.578 Å, β = 98.71 °
Rb ×8; neighbours 10 S at 3.37–3.87 Å
Rb ×8; neighbours 9 S at 3.39–3.75 Å
Rb ×8; neighbours 13 S at 3.31–4.05 Å
Ta ×8; neighbours 7 S at 2.23–2.83 Å
Ta ×8; neighbours 7 S at 2.21–2.90 Å
S ×8; neighbours 1 S at 2.08 Å, 1 Ta at 2.45 Å, 2 Rb at 3.42–3.44 Å
S ×8; neighbours 1 S at 2.09 Å, 1 Ta at 2.51 Å, 3 Rb at 3.47–3.96 Å
S ×8; neighbours 1 Ta at 2.21 Å, 3 Rb at 3.35–3.46 Å
S ×8; neighbours 1 S at 2.08 Å, 2 Ta at 2.43–2.90 Å, 2 Rb at 3.34–3.48 Å
S ×8; neighbours 1 S at 2.10 Å, 2 Ta at 2.46–2.83 Å, 3 Rb at 3.44–4.05 Å
S ×8; neighbours 1 S at 2.09 Å, 1 Ta at 2.46 Å, 2 Rb at 3.31–3.39 Å
S ×8; neighbours 1 S at 2.08 Å, 1 Ta at 2.46 Å, 3 Rb at 3.39–3.63 Å
S ×8; neighbours 1 S at 2.10 Å, 1 Ta at 2.43 Å, 3 Rb at 3.41–3.50 Å
S ×8; neighbours 1 S at 2.09 Å, 2 Ta at 2.49–2.56 Å, 3 Rb at 3.57–3.91 Å
S ×8; neighbours 2 S at 2.05–2.09 Å, 2 Rb at 3.39–3.44 Å
S ×8; neighbours 1 S at 2.08 Å, 1 Ta at 2.44 Å, 2 Rb at 3.41–3.75 Å
S ×8; neighbours 1 Ta at 2.23 Å, 4 Rb at 3.46–3.59 Å
S ×4; neighbours 2 S at 2.05 Å
Volume 921.6 Å³ per formula unit, formation energy -739 kcal/mol

### Rb4Ta2S11
Space group Pca2_1 (No. 29), 68 atoms in the conventional cell
Cell: a = 13.335 Å, b = 7.650 Å, c = 18.003 Å
Rb ×4; neighbours 11 S at 3.30–4.12 Å
Rb ×4; neighbours 9 S at 3.18–4.14 Å
Rb ×4; neighbours 12 S at 3.36–4.21 Å
Rb ×4; neighbours 10 S at 3.30–3.87 Å
Ta ×4; neighbours 7 S at 2.23–2.81 Å
Ta ×4; neighbours 7 S at 2.23–2.81 Å
S ×4; neighbours 1 Ta at 2.23 Å, 4 Rb at 3.18–3.75 Å
S ×4; neighbours 1 S at 2.08 Å, 2 Ta at 2.49–2.81 Å, 3 Rb at 3.74–4.12 Å
S ×4; neighbours 1 Ta at 2.23 Å, 5 Rb at 3.27–4.08 Å
S ×4; neighbours 1 S at 2.08 Å, 1 Ta at 2.44 Å, 3 Rb at 3.30–3.66 Å
S ×4; neighbours 1 S at 2.08 Å, 2 Ta at 2.49–2.81 Å, 3 Rb at 3.35–4.07 Å
S ×4; neighbours 1 S at 2.08 Å, 1 Ta at 2.45 Å, 5 Rb at 3.22–4.21 Å
S ×4; neighbours 2 Ta at 2.49 Å, 4 Rb at 3.39–3.87 Å
S ×4; neighbours 1 S at 2.08 Å, 1 Ta at 2.49 Å, 4 Rb at 3.30–4.14 Å
S ×4; neighbours 1 S at 2.08 Å, 1 Ta at 2.47 Å, 3 Rb at 3.19–3.36 Å
S ×4; neighbours 1 S at 2.08 Å, 1 Ta at 2.45 Å, 3 Rb at 3.35–3.50 Å
S ×4; neighbours 1 S at 2.08 Å, 1 Ta at 2.46 Å, 5 Rb at 3.40–4.21 Å
Volume 459.1 Å³ per formula unit, formation energy -426 kcal/mol

### Rb4Tc6S13
Space group C2/c (No. 15), 92 atoms in the conventional cell
Cell: a = 9.565 Å, b = 16.686 Å, c = 13.907 Å, β = 99.71 °
Rb ×8; neighbours 8 S at 3.15–3.65 Å
Rb ×8; neighbours 9 S at 3.17–4.19 Å
Tc ×8; neighbours 5 S at 2.37–2.48 Å, 4 Tc at 2.59–2.61 Å
Tc ×8; neighbours 5 S at 2.38–2.46 Å, 4 Tc at 2.58–2.61 Å
Tc ×8; neighbours 5 S at 2.36–2.42 Å, 4 Tc at 2.58–2.60 Å
S ×4; neighbours 2 Tc at 2.46 Å, 4 Rb at 3.38–3.60 Å
S ×8; neighbours 1 S at 2.09 Å, 1 Tc at 2.42 Å, 3 Rb at 3.17–4.19 Å
S ×8; neighbours 1 S at 2.12 Å, 1 Tc at 2.48 Å, 3 Rb at 3.27–3.46 Å
S ×8; neighbours 3 Tc at 2.38 Å, 1 Rb at 3.36 Å
S ×8; neighbours 3 Tc at 2.38–2.41 Å, 3 Rb at 3.15–4.01 Å
S ×8; neighbours 3 Tc at 2.39–2.40 Å, 2 Rb at 3.35–3.64 Å
S ×8; neighbours 3 Tc at 2.36–2.40 Å, 3 Rb at 3.19–3.65 Å
Volume 547.0 Å³ per formula unit, formation energy -485 kcal/mol

### Rb5Tc3S7
Space group Imm2 (No. 44), 60 atoms in the conventional cell
Cell: a = 10.450 Å, b = 10.698 Å, c = 14.806 Å
Rb ×2; neighbours 6 S at 3.03–3.23 Å
Rb ×8; neighbours 6 S at 3.13–3.47 Å
Rb ×4; neighbours 6 S at 3.14–3.69 Å
Rb ×2; neighbours 8 S at 3.16–3.59 Å
Rb ×4; neighbours 6 S at 3.15–4.11 Å
Tc ×8; neighbours 5 S at 2.41 Å, 4 Tc at 2.60–2.64 Å
Tc ×2; neighbours 5 S at 2.40–2.42 Å, 4 Tc at 2.61 Å
Tc ×2; neighbours 5 S at 2.37–2.44 Å, 4 Tc at 2.62 Å
S ×2; neighbours 1 Tc at 2.40 Å, 5 Rb at 3.03–3.17 Å
S ×8; neighbours 1 Tc at 2.41 Å, 5 Rb at 3.13–3.59 Å
S ×4; neighbours 3 Tc at 2.41 Å, 4 Rb at 3.44–3.55 Å
S ×4; neighbours 3 Tc at 2.41 Å, 5 Rb at 3.47–3.69 Å
S ×4; neighbours 3 Tc at 2.41 Å, 3 Rb at 3.40–3.44 Å
S ×4; neighbours 3 Tc at 2.37–2.42 Å, 4 Rb at 3.16–4.11 Å
S ×2; neighbours 1 Tc at 2.44 Å, 5 Rb at 3.14–3.55 Å
Volume 413.8 Å³ per formula unit, formation energy -357 kcal/mol

### Rb4Ti3S14
Space group C2/c (No. 15), 84 atoms in the conventional cell
Cell: a = 20.966 Å, b = 8.097 Å, c = 13.109 Å, β = 112.68 °
Rb ×8; neighbours 10 S at 3.22–3.65 Å
Rb ×8; neighbours 10 S at 3.30–3.80 Å
Ti ×8; neighbours 7 S at 2.28–2.65 Å
Ti ×4; neighbours 8 S at 2.42–2.59 Å
S ×8; neighbours 1 S at 2.06 Å, 2 Ti at 2.42–2.65 Å, 2 Rb at 3.24–3.35 Å
S ×8; neighbours 2 Ti at 2.28–2.49 Å, 3 Rb at 3.22–3.55 Å
S ×8; neighbours 1 S at 2.07 Å, 2 Ti at 2.49–2.57 Å, 2 Rb at 3.30–3.68 Å
S ×8; neighbours 1 S at 2.07 Å, 1 Ti at 2.39 Å, 4 Rb at 3.30–3.65 Å
S ×8; neighbours 1 S at 2.06 Å, 1 Ti at 2.45 Å, 3 Rb at 3.35–3.42 Å
S ×8; neighbours 1 S at 2.07 Å, 2 Ti at 2.45–2.59 Å, 3 Rb at 3.56–3.80 Å
S ×8; neighbours 1 S at 2.07 Å, 1 Ti at 2.46 Å, 3 Rb at 3.33–3.43 Å
Volume 513.4 Å³ per formula unit, formation energy -555 kcal/mol

### RbV6S8
Space group P-3 (No. 147), 15 atoms in the conventional cell
Cell: a = 9.228 Å, c = 3.274 Å
Rb ×1; neighbours 12 S at 3.13–3.89 Å
V ×6; neighbours 6 S at 2.32–2.55 Å, 2 V at 2.79–2.81 Å
S ×2; neighbours 6 V at 2.47 Å
S ×6; neighbours 4 V at 2.32–2.55 Å, 2 Rb at 3.13–3.89 Å
Volume 241.4 Å³ per formula unit, formation energy -423 kcal/mol
Same arrangement of atoms: CsNb6S8, KNb6Se8, RbNb6S8, RbNb6Se8

## Crystal structure (±0.03 eV/atom)

Rb2WS4
Space group Pnma (No. 62), 28 atoms in the conventional cell
Cell: a = 9.590 Å, b = 6.959 Å, c = 12.343 Å
Rb ×4; neighbours 10 S at 3.49–3.95 Å
Rb ×4; neighbours 9 S at 3.25–3.55 Å
W ×4; neighbours 4 S at 2.18–2.20 Å
S ×4; neighbours 1 W at 2.20 Å, 5 Rb at 3.42–3.73 Å
S ×8; neighbours 1 W at 2.18 Å, 5 Rb at 3.40–3.95 Å
S ×4; neighbours 1 W at 2.19 Å, 4 Rb at 3.25–3.52 Å
Volume 205.9 Å³ per formula unit, formation energy -1.081 eV/atom